## Relaxed crystal structures (computed, machine-learned potential, ±0.03 eV/atom)

Na3AlSn3P6O24
Space group P1 (No. 1), 111 atoms in the conventional cell
Cell: a = 8.545 Å, b = 8.552 Å, c = 21.882 Å, α = 89.96 °, β = 89.80 °, γ = 60.09 °
Na: neighbours 6 to 8 O at 2.27–2.70 Å
Al: neighbours 6 O at 1.83–1.99 Å
Sn: neighbours 6 O at 1.96–2.05 Å
P: neighbours 4 O at 1.49–1.57 Å
O: neighbours 1 P at 1.49–1.57 Å, 0 to 1 Al at 1.83–1.99 Å, 0 to 2 Na at 2.27–2.70 Å, 0 to 1 Sn at 1.96–2.05 Å
Volume 462.0 Å³ per formula unit, formation energy -2.512 eV/atom

---

Ba4Cu2Nd2O9
Space group P-4n2 (No. 118), 34 atoms in the conventional cell
Cell: a = 11.878 Å, c = 3.849 Å
Ba ×8 at 0.8289 0.8892 0.7537; neighbours 7 O at 2.60–2.89 Å
Nd ×4 at 0.8873 0.6127 0.2500; neighbours 7 O at 2.26–2.48 Å
Cu ×4 at 0.1013 0.6013 0.7500; neighbours 4 O at 1.93–2.00 Å
O ×4 at 0.2527 0.7527 0.7500; neighbours 1 Nd at 2.26 Å, 4 Ba at 2.70–2.72 Å
O ×8 at 0.2116 0.4741 0.7508; neighbours 1 Cu at 2.00 Å, 2 Nd at 2.48 Å, 3 Ba at 2.73–2.89 Å
O ×4 at 0.5912 0.9088 0.7500; neighbours 2 Cu at 1.93 Å, 2 Nd at 2.44 Å, 2 Ba at 2.83 Å
O ×2 at 0.5000 0.5000 0.5000; neighbours 4 Ba at 2.60 Å
Volume 271.5 Å³ per formula unit, formation energy -2.715 eV/atom


## Reactions of ZrO2 with oxides of the lanthanides (±0.3 eV)

{"element": "Ho", "reaction": "2 Ho2O3 + 3 ZrO2 → Ho4Zr3O12", "reaction energy per formula unit formed (eV)": "-0.72"}
{"element": "Er", "reaction": "2 Er2O3 + 3 ZrO2 → Er4Zr3O12", "reaction energy per formula unit formed (eV)": "-0.73"}
{"element": "Tm", "reaction": "2 Tm2O3 + 3 ZrO2 → Tm4Zr3O12", "reaction energy per formula unit formed (eV)": "-0.65"}
{"element": "Yb", "reaction": "2 Yb2O3 + 3 ZrO2 → Yb4Zr3O12", "reaction energy per formula unit formed (eV)": "-0.49"}
{"element": "Lu", "reaction": "2 Lu2O3 + 3 ZrO2 → Lu4Zr3O12", "reaction energy per formula unit formed (eV)": "-0.41"}


## Reactions of CuO with oxides of group 5 (±3 kcal/mol)

element: V, Nb, Ta
reaction: V2O5 + CuO = CuV2O6, Nb2O5 + CuO = CuNb2O6, Ta2O5 + CuO = CuTa2O6
energy per formula unit of product (kcal/mol): -6, -4, -1


## Relaxed crystal structures (±0.05 eV/atom)

VH12SO10
Space group C2/c (No. 15), 192 atoms in the conventional cell
Cell: a = 10.014 Å, b = 7.241 Å, c = 24.171 Å, β = 99.68 °
V ×4 at 0.0000 0.0581 0.2500
V ×4 at 0.0000 0.0000 0.0000
H ×8 at 0.6670 0.6656 0.3454
H ×8 at 0.5794 0.8682 0.1984
H ×8 at 0.5366 0.1708 0.0553
H ×8 at 0.6205 0.6904 0.0941
H ×8 at 0.2210 0.4649 0.9956
H ×8 at 0.8358 0.9476 0.1534
H ×8 at 0.1599 0.1983 0.5776
H ×8 at 0.0158 0.2854 0.4308
H ×8 at 0.7923 0.8601 0.0504
H ×8 at 0.4275 0.2449 0.3006
H ×8 at 0.7104 0.7888 0.2356
H ×8 at 0.8301 0.9011 0.3121
S ×8 at 0.3708 0.0524 0.1220
O ×8 at 0.5299 0.6660 0.0738
O ×8 at 0.4888 0.0605 0.1670
O ×8 at 0.6542 0.5554 0.3222
O ×8 at 0.7229 0.9059 0.3658
O ×8 at 0.2999 0.2319 0.1164
O ×8 at 0.0937 0.2304 0.5449
O ×8 at 0.6203 0.7567 0.2165
O ×8 at 0.8062 0.9443 0.0207
O ×8 at 0.3787 0.3537 0.2833
O ×8 at 0.4148 0.0086 0.0678
Volume 216.0 Å³ per formula unit, formation energy -1.315 eV/atom

---

FeMo6C8N2O20
Space group Cm (No. 8), 74 atoms in the conventional cell
Cell: a = 18.296 Å, b = 7.637 Å, c = 8.325 Å, β = 109.53 °
Fe ×2 at 0.5050 0.5000 0.0099
Mo ×2 at 0.9116 0.0000 0.5674
Mo ×2 at 0.5852 0.5000 0.4371
Mo ×4 at 0.9288 0.7385 0.2775
Mo ×4 at 0.5658 0.7632 0.7192
C ×2 at 0.6060 0.0000 0.2058
C ×2 at 0.9097 0.5000 0.8523
C ×4 at 0.6780 0.8836 0.2328
C ×4 at 0.8537 0.6433 0.7768
C ×2 at 0.7386 0.0000 0.3300
C ×2 at 0.8256 0.5000 0.6545
N ×2 at 0.6487 0.0000 0.0811
N ×2 at 0.8167 0.5000 0.8520
O ×2 at 0.8006 0.0000 0.4566
O ×2 at 0.6778 0.5000 0.5634
O ×2 at 0.9525 0.5000 0.3060
O ×2 at 0.5385 0.0000 0.6923
O ×4 at 0.9287 0.7667 0.5343
O ×4 at 0.5542 0.7336 0.4634
O ×2 at 0.9189 0.0000 0.7790
O ×2 at 0.5874 0.5000 0.2262
O ×4 at 0.8316 0.7321 0.2006
O ×4 at 0.6624 0.7628 0.7869
O ×2 at 0.9399 0.0000 0.3442
O ×2 at 0.5381 0.5000 0.6491
O ×4 at 0.9543 0.8077 0.1025
O ×4 at 0.5447 0.6962 0.9014
Volume 548.2 Å³ per formula unit, formation energy -0.691 eV/atom

---

Na2Ga3TaSi2S4O24
Space group P1 (No. 1), 108 atoms in the conventional cell
Cell: a = 8.338 Å, b = 8.371 Å, c = 22.218 Å, α = 89.86 °, β = 89.00 °, γ = 60.33 °
Na: neighbours 6 O at 2.21–2.83 Å
Ta: neighbours 6 O at 1.83–2.14 Å
Ga: neighbours 5 to 6 O at 1.78–2.31 Å
Si: neighbours 4 O at 1.58–1.71 Å
S: neighbours 4 O at 1.44–1.53 Å
O: neighbours 0 to 1 S at 1.44–1.53 Å, 0 to 1 Ga at 1.78–2.31 Å, 0 to 1 Si at 1.58–1.71 Å, 0 to 2 Na at 2.21–2.83 Å, 0 to 1 Ta at 1.83–2.14 Å
Volume 449.1 Å³ per formula unit, formation energy -2.158 eV/atom